## Ternary oxides from SrO and oxides of group 13 (computed, from a machine-learned potential, ±3 kcal/mol)

element  reaction                  reaction energy per formula unit formed (kcal/mol)  change in volume (%)
B        B2O3 + 2 SrO → Sr2B2O5    -60                                                 16.0
Ga       Ga2O3 + 2 SrO → Sr2Ga2O5  -23                                                 6.3
In       In2O3 + 2 SrO → Sr2In2O5  -2                                                  4.4
Tl       Tl2O3 + 2 SrO → Tl2Sr2O5  -15                                                 -1.5

* * *

## Ternary oxides from SrO and oxides of the pnictogens (±4 kcal/mol)

| element | reaction | reaction energy per formula unit formed (kcal/mol) |
| --- | --- | --- |
| P | P2O5 + 2 SrO → Sr2P2O7 | -153 |
| As | As2O5 + 2 SrO → Sr2As2O7 | -113 |
| Sb | Sb2O5 + 2 SrO → Sr2Sb2O7 | -91 |

* * *

## Ternary oxides from SrO and oxides of group 5 (±18 kJ/mol)

element,reaction,energy per formula unit of product (kJ/mol)
V,V2O5 + 2 SrO ⟶ Sr2V2O7,-383
Nb,Nb2O5 + 2 SrO ⟶ Sr2Nb2O7,-303
Ta,Ta2O5 + 2 SrO ⟶ Sr2Ta2O7,-305

* * *

## Ternary oxides from SrO and oxides of the pnictogens (±14 kJ/mol)

| element | reaction | energy per formula unit of product (kJ/mol) |
| --- | --- | --- |
| P | P2O5 + SrO -> SrP2O6 | -376 |
| As | As2O5 + SrO -> SrAs2O6 | -301 |
| Sb | Sb2O5 + SrO -> SrSb2O6 | -283 |

* * *

## Ternary oxides from SrO and oxides of group 14 (±1.9 kcal/mol)

| element | reaction | energy per formula unit of product (kcal/mol) |
| --- | --- | --- |
| C | CO2 + SrO -> SrCO3 | −52 |
| Si | SiO2 + SrO -> SrSiO3 | −32 |
| Ge | GeO2 + SrO -> SrGeO3 | −28 |
| Sn | SnO2 + SrO -> SrSnO3 | −21 |
| Pb | PbO2 + SrO -> SrPbO3 | −21 |

* * *

## Ternary oxides from SrO and oxides of the 4d metals (±8 kJ/mol)

| element | reaction | reaction energy per formula unit formed (kJ/mol) |
| --- | --- | --- |
| Zr | ZrO2 + SrO = SrZrO3 | -77 |
| Mo | MoO2 + SrO = SrMoO3 | -83 |
| Tc | TcO2 + SrO = SrTcO3 | -86 |
| Ru | RuO2 + SrO = SrRuO3 | -52 |